## Crystal structures (calculated, from a machine-learned potential, ±0.05 eV/atom)

### K2TbF5
Space group Pnma (No. 62), 32 atoms in the conventional cell
Cell: a = 10.690 Å, b = 7.292 Å, c = 6.548 Å
K ×8 at 0.1712 0.9968 0.0331; neighbours 9 F at 2.63–3.39 Å
Tb ×4 at 0.4970 0.2500 0.0660; neighbours 7 F at 2.20–2.29 Å
F ×4 at 0.1958 0.2500 0.3345; neighbours 1 Tb at 2.22 Å, 4 K at 2.64–2.72 Å
F ×4 at 0.3312 0.2500 0.8659; neighbours 1 Tb at 2.20 Å, 4 K at 2.74–2.83 Å
F ×4 at 0.4887 0.2500 0.4020; neighbours 1 Tb at 2.20 Å, 4 K at 2.63–2.72 Å
F ×8 at 0.4218 0.5344 0.1486; neighbours 2 Tb at 2.28 Å, 3 K at 2.72–3.39 Å
Volume 127.6 Å³ per formula unit, formation energy -3.723 eV/atom

---

### Sr2LaTaO6
Space group Fm-3m (No. 225), 40 atoms in the conventional cell
Cell: a = 8.578 Å
Sr ×8 at 0.2500 0.7500 0.7500; neighbours 12 O at 3.04 Å
La ×4 at 0.0000 0.0000 0.5000; neighbours 6 O at 2.32 Å
Ta ×4 at 0.0000 0.0000 0.0000; neighbours 6 O at 1.97 Å
O ×24 at 0.7301 0.0000 0.5000; neighbours 1 Ta at 1.97 Å, 1 La at 2.32 Å, 4 Sr at 3.04 Å
Volume 157.8 Å³ per formula unit, formation energy -3.265 eV/atom
Same arrangement of atoms: Ba2NiMoO6, Cs2KLaCl6, Cs2NaScI6, CoPb2NbO6

---

### K2TiH2O3F4
Space group P2_1/c (No. 14), 48 atoms in the conventional cell
Cell: a = 5.958 Å, b = 14.129 Å, c = 8.365 Å, β = 119.19 °
K ×4 at 0.2677 0.9135 0.7071; neighbours 5 F at 2.62–2.77 Å, 4 O at 2.84–3.33 Å
K ×4 at 0.6900 0.7119 0.7892; neighbours 4 F at 2.66–2.86 Å, 7 O at 2.69–3.54 Å
Ti ×4 at 0.0642 0.9014 0.1333; neighbours 2 O at 1.87 Å, 5 F at 1.88–2.13 Å
H ×4 at 0.7678 0.9098 0.6904; neighbours 1 O at 0.97 Å
H ×4 at 0.5540 0.9063 0.4885; neighbours 1 O at 0.97 Å
O ×4 at 0.1605 0.7913 0.0579; neighbours 1 O at 1.47 Å, 1 Ti at 1.87 Å, 3 K at 2.78–3.09 Å
O ×4 at 0.1645 0.7808 0.2338; neighbours 1 O at 1.47 Å, 1 Ti at 1.87 Å, 4 K at 2.84–3.54 Å
O ×4 at 0.6594 0.8667 0.5933; neighbours 2 H at 0.97 Å, 4 K at 2.69–3.33 Å
F ×4 at 0.7100 0.8742 0.9991; neighbours 1 Ti at 1.88 Å, 3 K at 2.63–2.86 Å
F ×4 at 0.0251 0.9257 0.3464; neighbours 1 Ti at 1.94 Å, 3 K at 2.64–2.77 Å
F ×4 at 0.4047 0.9514 0.2623; neighbours 1 Ti at 1.91 Å, 2 K at 2.65–2.81 Å
F ×4 at 0.0405 0.9530 0.8993; neighbours 2 Ti at 2.03–2.13 Å, 1 K at 2.62 Å
Volume 153.7 Å³ per formula unit, formation energy -2.449 eV/atom

---

### NaRuN2
Space group Pbca (No. 61), 64 atoms in the conventional cell
Cell: a = 5.446 Å, b = 11.006 Å, c = 14.865 Å
Na ×8 at 0.7742 0.0015 0.9478; neighbours 5 N at 2.32–2.65 Å
Na ×8 at 0.7591 0.2738 0.8203; neighbours 5 N at 2.49–3.10 Å
Ru ×8 at 0.2908 0.0174 0.8061; neighbours 4 N at 1.86–1.89 Å
Ru ×8 at 0.2430 0.2714 0.9324; neighbours 4 N at 1.86–1.89 Å
N ×8 at 0.5092 0.3195 0.0055; neighbours 2 Ru at 1.86–1.89 Å, 3 Na at 2.45–3.10 Å
N ×8 at 0.0925 0.4161 0.8987; neighbours 2 Ru at 1.86–1.88 Å, 3 Na at 2.32–2.67 Å
N ×8 at 0.3323 0.1822 0.8305; neighbours 2 Ru at 1.86 Å, 2 Na at 2.49–2.54 Å
N ×8 at 0.0449 0.4759 0.7005; neighbours 2 Ru at 1.86–1.89 Å, 2 Na at 2.43–2.53 Å
Volume 55.7 Å³ per formula unit, formation energy 0.347 eV/atom